Relaxed crystal structures (calculated, from a machine-learned potential, ±0.7 kcal/mol per atom)

Li3ZrO3
Space group P4_2/mnm (No. 136), 28 atoms in the conventional cell
Cell: a = 9.498 Å, c = 3.426 Å
Li ×8 at 0.8589 0.5851 0.5000; neighbours 4 O at 1.91–2.43 Å
Li ×4 at 0.6730 0.6730 0.0000; neighbours 4 O at 1.95–2.01 Å
Zr ×4 at 0.3797 0.6203 0.5000; neighbours 4 O at 1.99–2.13 Å
O ×4 at 0.6032 0.6032 0.5000; neighbours 4 Li at 1.95–2.43 Å, 2 Zr at 2.13 Å
O ×8 at 0.1698 0.6157 0.5000; neighbours 4 Li at 1.91–2.01 Å, 1 Zr at 1.99 Å
Volume 77.3 Å³ per formula unit, formation energy -407 kcal/mol
Same arrangement of atoms: Li3MnO3, Li3HfO3

Li4Zr3O8
Space group C222 (No. 21), 30 atoms in the conventional cell
Cell: a = 6.045 Å, b = 8.957 Å, c = 6.113 Å
Li ×4 at 0.7500 0.7500 0.2538; neighbours 6 O at 2.13–2.46 Å
Li ×2 at 0.5000 0.0000 0.0000; neighbours 6 O at 2.09–2.21 Å
Li ×2 at 0.0000 0.0000 0.5000; neighbours 6 O at 2.12–2.33 Å
Zr ×2 at 0.5000 0.0000 0.5000; neighbours 6 O at 2.04–2.15 Å
Zr ×4 at 0.7500 0.2500 0.2237; neighbours 6 O at 2.04–2.27 Å
O ×8 at 0.2590 0.0242 0.7315; neighbours 2 Zr at 2.04 Å, 3 Li at 2.12–2.46 Å
O ×4 at 0.0000 0.7328 0.0000; neighbours 2 Zr at 2.04 Å, 3 Li at 2.09–2.17 Å
O ×4 at 0.0000 0.2604 0.5000; neighbours 3 Li at 2.13–2.33 Å, 3 Zr at 2.15–2.27 Å
Volume 165.5 Å³ per formula unit, formation energy -1070 kcal/mol